Crystal structures (calculated, from a machine-learned potential, ±5 kJ/mol per atom)

### BaGa2
Space group P6/mmm (No. 191), 3 atoms in the conventional cell
Cell: a = 4.407 Å, c = 5.050 Å
Ba ×1 at 0.0000 0.0000 0.0000; neighbours 12 Ga at 3.58 Å, 8 Ba at 4.41–5.05 Å
Ga ×2 at 0.3333 0.6667 0.5000; neighbours 3 Ga at 2.54 Å, 6 Ba at 3.58 Å
Volume 85.0 Å³ per formula unit, formation energy -157 kJ/mol

---

### Hf2MoAl
Space group Imm2 (No. 44), 8 atoms in the conventional cell
Cell: a = 3.518 Å, b = 4.545 Å, c = 9.252 Å
Hf ×2 at 0.5000 0.5000 0.2478; neighbours 4 Mo at 2.87 Å, 4 Al at 3.02–3.14 Å, 6 Hf at 3.02–3.52 Å
Hf ×2 at 0.5000 0.0000 0.0133; neighbours 4 Mo at 2.86–3.29 Å, 4 Al at 2.89 Å, 6 Hf at 3.02–3.52 Å
Al ×2 at 0.0000 0.5000 0.9825; neighbours 4 Mo at 2.73–3.40 Å, 8 Hf at 2.89–3.14 Å
Mo ×2 at 0.0000 0.0000 0.2565; neighbours 4 Al at 2.73–3.40 Å, 8 Hf at 2.86–3.29 Å, 2 Mo at 3.52 Å
Volume 74.0 Å³ per formula unit, formation energy -57 kJ/mol

---

### Mn6O7F5
Space group P1 (No. 1), 18 atoms in the conventional cell
Cell: a = 5.393 Å, b = 5.449 Å, c = 7.191 Å, α = 73.56 °, β = 72.03 °, γ = 71.49 °
Mn ×1 at 0.6876 0.6964 0.8367; neighbours 4 O at 1.79–1.94 Å, 2 F at 1.98–1.99 Å, 1 Mn at 2.81 Å
Mn ×1 at 0.3383 0.3374 0.6754; neighbours 4 O at 1.91–1.97 Å, 2 F at 2.02–2.06 Å
Mn ×1 at 0.6776 0.6093 0.3142; neighbours 3 O at 1.85–2.06 Å, 3 F at 1.97–2.23 Å
Mn ×1 at 0.3292 0.3337 0.1654; neighbours 4 O at 1.93–1.98 Å, 2 F at 2.22 Å
Mn ×1 at 0.9897 0.9815 0.5029; neighbours 3 O at 1.88–1.90 Å, 3 F at 1.98–2.05 Å, 1 Mn at 2.81 Å
Mn ×1 at 0.9774 0.0464 0.9980; neighbours 3 O at 1.88–1.94 Å, 3 F at 1.99–2.12 Å
O ×1 at 0.0240 0.6415 0.6727; neighbours 3 Mn at 1.82–1.96 Å
O ×1 at 0.2257 0.2516 0.9601; neighbours 3 Mn at 1.91–1.93 Å
O ×1 at 0.7704 0.8022 0.0196; neighbours 3 Mn at 1.79–2.06 Å
O ×1 at 0.4303 0.4102 0.3818; neighbours 3 Mn at 1.85–1.98 Å
O ×1 at 0.9735 0.3199 0.3300; neighbours 3 Mn at 1.86–1.93 Å
O ×1 at 0.6408 0.0309 0.6717; neighbours 3 Mn at 1.86–1.93 Å
O ×1 at 0.6845 0.3471 0.0016; neighbours 3 Mn at 1.88–1.94 Å
F ×1 at 0.3667 0.9201 0.3406; neighbours 3 Mn at 1.97–2.23 Å
F ×1 at 0.8963 0.8462 0.3017; neighbours 3 Mn at 1.98–2.12 Å
F ×1 at 0.5759 0.5844 0.6432; neighbours 3 Mn at 1.98–2.23 Å
F ×1 at 0.1085 0.0980 0.6948; neighbours 3 Mn at 2.00–2.04 Å
F ×1 at 0.3037 0.7434 0.9895; neighbours 3 Mn at 1.99–2.22 Å
Volume 186.6 Å³ per formula unit, formation energy -3894 kJ/mol

---

### ErRhZn
Space group Pnma (No. 62), 12 atoms in the conventional cell
Cell: a = 6.795 Å, b = 4.000 Å, c = 8.012 Å
Er ×4 at 0.5377 0.7500 0.1822; neighbours 6 Rh at 2.86–4.04 Å, 6 Zn at 3.10–3.36 Å, 6 Er at 3.57–4.00 Å
Zn ×4 at 0.6366 0.7500 0.5624; neighbours 4 Rh at 2.61–2.64 Å, 2 Zn at 2.91 Å, 6 Er at 3.10–3.36 Å
Rh ×4 at 0.7546 0.7500 0.8749; neighbours 4 Zn at 2.61–2.64 Å, 6 Er at 2.86–4.04 Å
Volume 54.4 Å³ per formula unit, formation energy -213 kJ/mol

---

### CaB2O4
Space group Pccn (No. 56), 56 atoms in the conventional cell
Cell: a = 8.341 Å, b = 13.768 Å, c = 4.995 Å
Ca ×8 at 0.3838 0.8568 0.6222; neighbours 8 O at 2.29–2.60 Å
B ×8 at 0.7456 0.9496 0.8720; neighbours 4 O at 1.46–1.50 Å
B ×8 at 0.5365 0.6375 0.6260; neighbours 3 O at 1.36 Å
O ×8 at 0.8894 0.6133 0.3602; neighbours 2 B at 1.36–1.48 Å, 1 Ca at 2.34 Å
O ×8 at 0.3943 0.6861 0.6293; neighbours 1 B at 1.36 Å, 4 Ca at 2.35–2.60 Å
O ×8 at 0.7418 0.4908 0.1222; neighbours 2 B at 1.49 Å, 2 Ca at 2.45–2.54 Å
O ×8 at 0.6008 0.6097 0.3869; neighbours 2 B at 1.36–1.46 Å, 1 Ca at 2.29 Å
Volume 71.7 Å³ per formula unit, formation energy -2068 kJ/mol

---

### Li2CrFeO4
Space group P1 (No. 1), 24 atoms in the conventional cell
Cell: a = 5.043 Å, b = 5.848 Å, c = 7.721 Å, α = 78.85 °, β = 77.45 °, γ = 73.33 °
Li ×1 at 0.0024 0.6658 0.3341; neighbours 6 O at 2.10–2.15 Å
Li ×1 at 0.4973 0.8339 0.1670; neighbours 6 O at 2.10–2.15 Å
Li ×1 at 0.0003 0.3336 0.6655; neighbours 6 O at 2.11–2.15 Å
Li ×1 at 0.9974 0.0008 0.0001; neighbours 6 O at 2.11–2.15 Å
Li ×1 at 0.5001 0.5001 0.4991; neighbours 6 O at 2.10–2.14 Å
Li ×1 at 0.5024 0.1658 0.8342; neighbours 6 O at 2.10–2.15 Å
Cr ×1 at 0.0002 0.8339 0.6661; neighbours 6 O at 1.99 Å
Cr ×1 at 0.9999 0.1667 0.3333; neighbours 6 O at 1.99 Å
Cr ×1 at 0.4999 0.3327 0.1672; neighbours 6 O at 1.99 Å
Fe ×1 at 0.9999 0.4994 0.0006; neighbours 6 O at 2.02 Å
Fe ×1 at 0.4998 0.6667 0.8333; neighbours 6 O at 2.02 Å
Fe ×1 at 0.5002 0.0005 0.4995; neighbours 6 O at 2.02 Å
O ×1 at 0.7469 0.6807 0.5899; neighbours 1 Cr at 1.99 Å, 2 Fe at 2.02 Å, 3 Li at 2.11–2.14 Å
O ×1 at 0.7550 0.4826 0.2448; neighbours 2 Cr at 1.99 Å, 1 Fe at 2.02 Å, 3 Li at 2.10–2.15 Å
O ×1 at 0.7593 0.8216 0.9077; neighbours 1 Cr at 1.99 Å, 2 Fe at 2.02 Å, 3 Li at 2.11–2.15 Å
O ×1 at 0.2592 0.6505 0.0789; neighbours 1 Cr at 1.99 Å, 2 Fe at 2.02 Å, 3 Li at 2.11–2.15 Å
O ×1 at 0.7443 0.0173 0.2556; neighbours 2 Cr at 1.99 Å, 1 Fe at 2.02 Å, 3 Li at 2.11–2.15 Å
O ×1 at 0.7404 0.3449 0.9258; neighbours 1 Cr at 1.99 Å, 2 Fe at 2.02 Å, 3 Li at 2.10–2.15 Å
O ×1 at 0.2384 0.8491 0.4242; neighbours 2 Cr at 1.99 Å, 1 Fe at 2.02 Å, 3 Li at 2.10–2.14 Å
O ×1 at 0.2533 0.9867 0.7431; neighbours 1 Cr at 1.99 Å, 2 Fe at 2.02 Å, 3 Li at 2.12–2.14 Å
O ×1 at 0.7617 0.1517 0.5755; neighbours 2 Cr at 1.99 Å, 1 Fe at 2.02 Å, 3 Li at 2.11–2.14 Å
O ×1 at 0.2558 0.3198 0.4068; neighbours 2 Cr at 1.99 Å, 1 Fe at 2.02 Å, 3 Li at 2.10–2.13 Å
O ×1 at 0.2410 0.5156 0.7544; neighbours 1 Cr at 1.99 Å, 2 Fe at 2.02 Å, 3 Li at 2.11–2.15 Å
O ×1 at 0.2446 0.1796 0.0931; neighbours 2 Cr at 1.99 Å, 1 Fe at 2.02 Å, 3 Li at 2.10–2.14 Å
Volume 70.3 Å³ per formula unit, formation energy -1687 kJ/mol

---

### K4Ag2MgV2S8
Space group C2 (No. 5), 34 atoms in the conventional cell
Cell: a = 5.980 Å, b = 21.808 Å, c = 6.998 Å, β = 112.12 °
K ×2 at 0.0000 0.4434 0.5000; neighbours 8 S at 3.23–3.88 Å
K ×2 at 0.5000 0.0696 0.0000; neighbours 8 S at 3.13–3.93 Å
K ×2 at 0.5000 0.3085 0.5000; neighbours 8 S at 3.26–3.70 Å
K ×2 at 0.0000 0.1957 0.0000; neighbours 8 S at 3.23–3.63 Å
Mg ×2 at 0.5000 0.4962 0.0000; neighbours 4 S at 2.42–2.43 Å
V ×2 at 0.0000 0.3773 0.0000; neighbours 4 S at 2.20–2.25 Å
V ×2 at 0.5000 0.1283 0.5000; neighbours 4 S at 2.17–2.29 Å
Ag ×2 at 0.5000 0.3517 0.0000; neighbours 4 S at 2.47–2.78 Å
Ag ×2 at 0.0000 0.1183 0.5000; neighbours 4 S at 2.54–2.58 Å
S ×4 at 0.3094 0.4376 0.1900; neighbours 1 V at 2.25 Å, 1 Mg at 2.42 Å, 1 Ag at 2.78 Å, 4 K at 3.34–3.88 Å
S ×4 at 0.9122 0.3190 0.2181; neighbours 1 V at 2.20 Å, 1 Ag at 2.47 Å, 4 K at 3.23–3.70 Å
S ×4 at 0.2053 0.0651 0.2861; neighbours 1 V at 2.29 Å, 1 Mg at 2.43 Å, 1 Ag at 2.54 Å, 4 K at 3.13–3.93 Å
S ×4 at 0.3754 0.1837 0.6973; neighbours 1 V at 2.17 Å, 1 Ag at 2.58 Å, 4 K at 3.17–3.63 Å
Volume 422.7 Å³ per formula unit, formation energy -1709 kJ/mol

---

### Na4CoO4
Space group Pca2_1 (No. 29), 72 atoms in the conventional cell
Cell: a = 6.162 Å, b = 9.620 Å, c = 17.216 Å
Na ×4 at 0.1688 0.8981 0.1361; neighbours 4 O at 2.32–2.35 Å
Na ×4 at 0.5055 0.9361 0.0018; neighbours 6 O at 2.22–2.84 Å
Na ×4 at 0.8346 0.8968 0.2786; neighbours 4 O at 2.25–2.70 Å
Na ×4 at 0.4075 0.2579 0.9475; neighbours 5 O at 2.23–2.94 Å
Na ×4 at 0.5678 0.2972 0.7408; neighbours 4 O at 2.28–2.31 Å
Na ×4 at 0.9291 0.3968 0.9835; neighbours 5 O at 2.31–2.62 Å
Na ×4 at 0.4320 0.4224 0.3170; neighbours 4 O at 2.24–2.53 Å
Na ×4 at 0.8960 0.4350 0.6213; neighbours 6 O at 2.38–3.00 Å
Co ×4 at 0.3059 0.8038 0.8660; neighbours 4 O at 1.75–1.84 Å
Co ×4 at 0.2981 0.2774 0.6107; neighbours 4 O at 1.79–1.82 Å
O ×4 at 0.5840 0.7724 0.8919; neighbours 1 Co at 1.80 Å, 5 Na at 2.23–2.51 Å
O ×4 at 0.2900 0.8840 0.7711; neighbours 1 Co at 1.81 Å, 4 Na at 2.25–2.34 Å
O ×4 at 0.3187 0.8933 0.4425; neighbours 1 Co at 1.75 Å, 3 Na at 2.22–2.28 Å
O ×4 at 0.8089 0.8920 0.0919; neighbours 1 Co at 1.79 Å, 5 Na at 2.32–2.94 Å
O ×4 at 0.9079 0.2810 0.1079; neighbours 1 Co at 1.81 Å, 6 Na at 2.30–3.00 Å
O ×4 at 0.2155 0.3481 0.7041; neighbours 1 Co at 1.82 Å, 5 Na at 2.26–2.76 Å
O ×4 at 0.2940 0.4047 0.0410; neighbours 1 Co at 1.81 Å, 5 Na at 2.25–2.46 Å
O ×4 at 0.8157 0.3705 0.3599; neighbours 1 Co at 1.84 Å, 5 Na at 2.24–2.62 Å
Volume 127.6 Å³ per formula unit, formation energy -1262 kJ/mol

Crystal structure (±0.05 eV per atom)

Dy5Sn3
Space group P6_3/mcm (No. 193), 16 atoms in the conventional cell
Cell: a = 8.887 Å, c = 6.451 Å
Dy ×6 at 0.0000 0.7585 0.7500; neighbours 5 Sn at 3.06–3.50 Å, 10 Dy at 3.72–3.87 Å
Dy ×4 at 0.3333 0.6667 0.5000; neighbours 6 Sn at 3.17 Å, 8 Dy at 3.23–3.80 Å
Sn ×6 at 0.3942 0.0000 0.7500; neighbours 9 Dy at 3.06–3.50 Å
Volume 220.6 Å³ per formula unit, formation energy -6.84 eV per formula unit
Same arrangement of atoms: Ta5Si3, Nd5Pb3, Ho5Sb3, Y5Sn3